Polymorphs of Ba2CuUO6 (calculated, machine-learned potential, ±6 kJ/mol)

1) I4/mmm, 206.0 Å³ per formula unit, energy above the lowest 486.8 kJ/mol; a = 7.187 Å, c = 7.979 Å
   Ba (0.000, 0.500, 0.500): 4 O at 2.60 Å
   U (0.000, 0.000, 0.000): 6 O at 2.00–2.26 Å
   Cu (0.500, 0.500, 0.000): 2 O at 1.73 Å
   O (0.803, 0.803, 0.000): 1 U at 2.00 Å, 2 Ba at 2.60 Å
   O (0.000, 0.000, 0.283): 1 Cu at 1.73 Å, 1 U at 2.26 Å

2) I4/mmm, 146.0 Å³ per formula unit, energy above the lowest 0.2 kJ/mol; a = 5.763 Å, c = 8.788 Å
   Ba (0.000, 0.500, 0.750): 12 O at 2.89–3.00 Å
   U (0.000, 0.000, 0.000): 6 O at 2.02–2.09 Å
   Cu (0.500, 0.500, 0.000): 6 O at 1.98–2.38 Å
   O (0.243, 0.243, 0.500): 1 Cu at 1.98 Å, 1 U at 2.09 Å, 4 Ba at 3.00 Å
   O (0.500, 0.500, 0.730): 1 U at 2.02 Å, 1 Cu at 2.38 Å, 4 Ba at 2.89 Å

3) I4/m, 145.9 Å³ per formula unit, energy above the lowest 0.0 kJ/mol; a = 5.756 Å, c = 8.811 Å
   Ba (0.500, 0.000, 0.250): 12 O at 2.88–3.09 Å
   U (0.500, 0.500, 0.500): 6 O at 2.02–2.09 Å
   Cu (0.500, 0.500, 0.000): 6 O at 1.99–2.39 Å
   O (0.000, 0.000, 0.229): 1 U at 2.02 Å, 1 Cu at 2.39 Å, 4 Ba at 2.88 Å
   O (0.273, 0.240, 0.000): 1 Cu at 1.99 Å, 1 U at 2.09 Å, 4 Ba at 2.91–3.09 Å

---

Polymorphs of Ba2DyBiO6 (±7 meV/atom)

a) Fm-3m, 157.0 Å³ per formula unit, relative energy 2 meV/atom; a = 8.563 Å
   Ba (0.250, 0.250, 0.750): 12 O at 3.03 Å
   Dy (0.500, 0.500, 0.000): 6 O at 2.21 Å
   Bi (0.500, 0.500, 0.500): 6 O at 2.07 Å
   O (0.000, 0.742, 0.000): 1 Bi at 2.07 Å, 1 Dy at 2.21 Å, 4 Ba at 3.03 Å
b) Pn-3, 156.7 Å³ per formula unit, relative energy 0 meV/atom; a = 8.559 Å; origin choice 2
   Ba (0.250, 0.250, 0.250): 12 O at 3.03 Å
   Ba (0.750, 0.750, 0.250): 12 O at 2.84–3.21 Å
   Dy (0.000, 0.000, 0.000): 6 O at 2.22 Å
   Bi (0.500, 0.500, 0.500): 6 O at 2.08 Å
   O (0.985, 0.016, 0.258): 1 Bi at 2.08 Å, 1 Dy at 2.22 Å, 4 Ba at 2.84–3.21 Å

---

Polymorphs of Ba2DyNbO6 (±6 kJ/mol)

1) Pn-3, 149.6 Å³ per formula unit, relative energy 0.0 kJ/mol; a = 8.426 Å; origin choice 2
   Ba (0.250, 0.250, 0.250): 12 O at 2.98 Å
   Ba (0.750, 0.750, 0.250): 12 O at 2.89–3.07 Å
   Dy (0.500, 0.500, 0.500): 6 O at 2.23 Å
   Nb (0.000, 0.000, 0.000): 6 O at 1.99 Å
   O (0.992, 0.008, 0.236): 1 Nb at 1.99 Å, 1 Dy at 2.23 Å, 4 Ba at 2.89–3.07 Å

2) Fm-3m, 149.7 Å³ per formula unit, relative energy 0.1 kJ/mol; a = 8.428 Å
   Ba (0.250, 0.250, 0.250): 12 O at 2.98 Å
   Dy (0.000, 0.500, 0.000): 6 O at 2.23 Å
   Nb (0.500, 0.500, 0.000): 6 O at 1.99 Å
   O (0.000, 0.000, 0.764): 1 Nb at 1.99 Å, 1 Dy at 2.23 Å, 4 Ba at 2.98 Å